# Selenides of Ba (calculated, ±0.03 eV per atom of the compound)

compound  Se per Ba  formation energy per Ba (eV)  formation energy per Se (eV)
BaSe      1.00       -4.79                         -4.79
BaSe2     2.00       -4.94                         -2.47
BaSe3     3.00       -5.08                         -1.69

BaSe + Se -> BaSe2: -0.15 ± 0.12 eV, or -0.15 per Se
BaSe2 + Se -> BaSe3: -0.15 ± 0.15 eV, or -0.15 per Se

---

# Lowest-energy products of mixtures of solids, 0 K

BaSe + Rb: no products of lower energy found

ZnF2 + Au: no products of lower energy found

6 NbI5 + 7 Fe = 7 FeI2 + 2 Nb3I8
Formation energies (kJ/mol): NbI5 −276.85; Fe 0.00; FeI2 −114.34; Nb3I8 −685.65.
ΔE = 7×(−114.34) + 2×(−685.65) − 6×(−276.85) − 7×(0.00) ≈ −511 ± 80 kJ/mol

CdS + Y2S3: no products of lower energy found

CdF2 + BeF2: no products of lower energy found

WS2 + Er2S3: no products of lower energy found